# Relaxed crystal structures (calculated, machine-learned potential, ±0.03 eV per atom)

RbK2PrBr6
Space group Fm-3m (No. 225), 40 atoms in the conventional cell
Cell: a = 12.011 Å
K ×8 at 0.7500 0.7500 0.2500
Rb ×4 at 0.0000 0.0000 0.0000; neighbours 6 Br at 3.16 Å
Pr ×4 at 0.5000 0.5000 0.5000; neighbours 6 Br at 2.85 Å
Br ×24 at 0.7370 0.5000 0.5000; neighbours 1 Pr at 2.85 Å, 1 Rb at 3.16 Å
Volume 433.2 Å³ per formula unit, formation energy -19.40 eV per formula unit

K2PtBr6
Space group P-1 (No. 2), 9 atoms in the conventional cell
Cell: a = 6.081 Å, b = 6.511 Å, c = 8.269 Å, α = 76.78 °, β = 70.99 °, γ = 80.88 °
K ×2 at 0.8557 0.6740 0.7526; neighbours 8 Br at 3.25–3.54 Å
Pt ×1 at 0.0000 0.0000 0.0000; neighbours 4 Br at 2.43 Å
Br ×2 at 0.6254 0.3853 0.5699; neighbours 1 Br at 2.35 Å, 2 K at 3.36–3.44 Å
Br ×2 at 0.7194 0.2939 0.0894; neighbours 1 Pt at 2.43 Å, 3 K at 3.25–3.30 Å
Br ×2 at 0.0283 0.1434 0.6960; neighbours 1 Pt at 2.43 Å, 3 K at 3.27–3.54 Å
Volume 300.1 Å³ per formula unit, formation energy -8.46 eV per formula unit

K2PtBr4
Space group P4/mmm (No. 123), 7 atoms in the conventional cell
Cell: a = 7.304 Å, c = 4.243 Å
K ×2 at 0.0000 0.5000 0.5000; neighbours 8 Br at 3.34 Å
Pt ×1 at 0.5000 0.5000 0.0000; neighbours 4 Br at 2.44 Å
Br ×4 at 0.7361 0.7361 0.0000; neighbours 1 Pt at 2.44 Å, 4 K at 3.34 Å
Volume 226.3 Å³ per formula unit, formation energy -8.84 eV per formula unit

RbK2SbBr6
Space group Fm-3m (No. 225), 40 atoms in the conventional cell
Cell: a = 11.792 Å
K ×8 at 0.7500 0.2500 0.2500; neighbours 12 Br at 4.17 Å
Rb ×4 at 0.0000 0.5000 0.0000; neighbours 6 Br at 3.14 Å
Sb ×4 at 0.0000 0.5000 0.5000; neighbours 6 Br at 2.76 Å
Br ×24 at 0.7338 0.5000 0.0000; neighbours 1 Sb at 2.76 Å, 1 Rb at 3.14 Å, 4 K at 4.17 Å
Volume 409.9 Å³ per formula unit, formation energy -13.28 eV per formula unit

K2TlSbBr6
Space group Fm-3m (No. 225), 40 atoms in the conventional cell
Cell: a = 11.574 Å
K ×8 at 0.2500 0.7500 0.2500; neighbours 12 Br at 4.09 Å
Tl ×4 at 0.5000 0.0000 0.0000; neighbours 6 Br at 3.03 Å
Sb ×4 at 0.0000 0.0000 0.0000; neighbours 6 Br at 2.76 Å
Br ×24 at 0.2381 0.0000 0.0000; neighbours 1 Sb at 2.76 Å, 1 Tl at 3.03 Å, 4 K at 4.09 Å
Volume 387.7 Å³ per formula unit, formation energy -11.26 eV per formula unit

K3ScBr6
Space group Fm-3m (No. 225), 40 atoms in the conventional cell
Cell: a = 11.271 Å
K ×8 at 0.7500 0.2500 0.2500; neighbours 12 Br at 3.99 Å
K ×4 at 0.5000 0.5000 0.5000; neighbours 6 Br at 3.02 Å
Sc ×4 at 0.5000 0.5000 0.0000; neighbours 6 Br at 2.61 Å
Br ×24 at 0.7320 0.0000 0.5000; neighbours 1 Sc at 2.61 Å, 5 K at 3.02–3.99 Å
Volume 357.9 Å³ per formula unit, formation energy -19.31 eV per formula unit


# Mixtures of solids and their lowest-energy products at 0 K

KBr + Gd: no products of lower energy found
CoI2 + TcI4: no products of lower energy found
18 PdSe + 12 Cr ⟶ 2 CrPd3 + 5 Cr2Se3 + 3 Pd4Se   -186 ± 40 kcal/mol


# Reactions of solids, 0 K

2 KBr + SrS = K2S + SrBr2
Formation energies (eV): KBr -4.01; SrS -4.97; K2S -3.76; SrBr2 -7.36.
ΔE = 1×(-3.76) + 1×(-7.36) − 2×(-4.01) − 1×(-4.97) = 1.87 ± 0.14 eV

Li2Se + Cs2O = Li2O + Cs2Se
Formation energies (eV): Li2Se -4.36; Cs2O -3.52; Li2O -6.23; Cs2Se -3.88.
ΔE = 1×(-6.23) + 1×(-3.88) − 1×(-4.36) − 1×(-3.52) = -2.23 ± 0.18 eV

3 CsF + YCl3 = 3 CsCl + YF3
Formation energies (eV): CsF -5.755; YCl3 -10.550; CsCl -4.601; YF3 -17.974.
ΔE = 3×(-4.601) + 1×(-17.974) − 3×(-5.755) − 1×(-10.550) ≈ -3.96 ± 0.07 eV

2 AlI3 + La2Se3 = Al2Se3 + 2 LaI3
Formation energies (eV): AlI3 -3.14; La2Se3 -11.52; Al2Se3 -5.27; LaI3 -6.98.
ΔE = 1×(-5.27) + 2×(-6.98) − 2×(-3.14) − 1×(-11.52) = -1.43 ± 0.4 eV

3 CdSe + 2 LuI3 = 3 CdI2 + Lu2Se3
Formation energies (eV): CdSe -1.506; LuI3 -5.780; CdI2 -2.130; Lu2Se3 -10.598.
ΔE = 3×(-2.130) + 1×(-10.598) − 3×(-1.506) − 2×(-5.780) ≈ -0.91 ± 0.4 eV

NaF + AgBr = NaBr + AgF
Formation energies (eV): NaF -5.973; AgBr -0.974; NaBr -3.680; AgF -2.115.
ΔE = 1×(-3.680) + 1×(-2.115) − 1×(-5.973) − 1×(-0.974) ≈ 1.15 ± 0.03 eV

2 Cs2S + ZrF4 = 4 CsF + ZrS2
Formation energies (eV): Cs2S -3.7430; ZrF4 -19.8872; CsF -5.7554; ZrS2 -5.2276.
ΔE = 4×(-5.7554) + 1×(-5.2276) − 2×(-3.7430) − 1×(-19.8872) ≈ -0.88 ± 0.3 eV

2 GaF3 + La2Se3 = Ga2Se3 + 2 LaF3
Formation energies (eV): GaF3 -11.7646; La2Se3 -11.5151; Ga2Se3 -3.7116; LaF3 -17.8743.
ΔE = 1×(-3.7116) + 2×(-17.8743) − 2×(-11.7646) − 1×(-11.5151) ≈ -4.42 ± 0.4 eV

3 ZnSe + Sc2Te3 = 3 ZnTe + Sc2Se3
Formation energies (eV): ZnSe -1.846; Sc2Te3 -7.156; ZnTe -1.214; Sc2Se3 -9.849.
ΔE = 3×(-1.214) + 1×(-9.849) − 3×(-1.846) − 1×(-7.156) ≈ -0.80 ± 0.3 eV

2 Cs2S + HfF4 = 4 CsF + HfS2
Formation energies (eV): Cs2S -3.7430; HfF4 -20.1182; CsF -5.7554; HfS2 -5.3387.
ΔE = 4×(-5.7554) + 1×(-5.3387) − 2×(-3.7430) − 1×(-20.1182) ≈ -0.76 ± 0.3 eV


# K2JBr5 in Pnma (No. 62): J = La, Ce, Pr, Nd and Sm (±0.03 eV/atom)

| compound | a (Å) | b (Å) | c (Å) | volume per formula unit (Å³) | energy of formation (eV/atom) |
| --- | --- | --- | --- | --- | --- |
| K2LaBr5 | 13.220 | 9.175 | 8.363 | 253.6 | −2.175 |
| K2CeBr5 | 13.208 | 9.128 | 8.343 | 251.5 | −2.157 |
| K2PrBr5 | 13.171 | 9.091 | 8.329 | 249.3 | −2.138 |
| K2NdBr5 | 13.158 | 9.073 | 8.304 | 247.9 | −2.136 |
| K2SmBr5 | 13.127 | 9.028 | 8.287 | 245.5 | −2.124 |


# Crystal structures of KBr (±7 meV/atom)

a) Pm-3m, 60.2 Å³ per formula unit, energy above the lowest 50 meV/atom; a = 3.919 Å
   K (0.500, 0.500, 0.500): 8 Br at 3.39 Å
   Br (0.000, 0.000, 0.000): 8 K at 3.39 Å

b) Fm-3m, 69.6 Å³ per formula unit, energy above the lowest 0 meV/atom; a = 6.528 Å
   K (0.000, 0.500, 0.500): 6 Br at 3.26 Å
   Br (0.500, 0.500, 0.500): 6 K at 3.26 Å


# Reactions of solids, 0 K

3 KBr + ScI3 ⟶ 3 KI + ScBr3   -8 ± 1.7 kcal/mol
MgTe + BaF2 ⟶ MgF2 + BaTe   -27 ± 3 kcal/mol
3 SrSe + Zn3N2 ⟶ Sr3N2 + 3 ZnSe   139 ± 9 kcal/mol
Ca3N2 + 2 LuCl3 ⟶ 3 CaCl2 + 2 LuN   -206 ± 10 kcal/mol
2 Li3N + Ga2O3 ⟶ 3 Li2O + 2 GaN   -151 ± 10 kcal/mol
3 Li2Te + 2 LuBr3 ⟶ 6 LiBr + Lu2Te3   -60 ± 12 kcal/mol


# Numbers of Br neighbours of K, 235 sites with Br alone

neighbours	share
12	51%
6	18%
9	11%
8	11%
10	5%
7	4%
other	1%


# Reactions of solids, 0 K

2 KBr + CaF2 → 2 KF + CaBr2   2.06 ± 0.05 eV
KF + AgI → KI + AgF   1.01 ± 0.03 eV
3 CdI2 + Y2Te3 → 3 CdTe + 2 YI3   -1.47 ± 0.4 eV
3 CdTe + 2 ScF3 → 3 CdF2 + Sc2Te3   8.36 ± 0.4 eV
6 LiBr + Sc2O3 → 3 Li2O + 2 ScBr3   7.94 ± 0.3 eV
2 Y2Te3 + 3 ZrCl4 → 4 YCl3 + 3 ZrTe2   -3.88 ± 0.8 eV
3 SrTe + 2 LaCl3 → 3 SrCl2 + La2Te3   -0.76 ± 0.4 eV
3 BeI2 + Al2Te3 → 3 BeTe + 2 AlI3   -0.27 ± 0.4 eV